Relaxed crystal structures (computed, ±1.2 kcal/mol per atom)

CsRh2P2
Space group I4/mmm (No. 139), 10 atoms in the conventional cell
Cell: a = 3.897 Å, c = 14.178 Å
Cs ×2; neighbours 8 P at 3.57 Å, 8 Cs at 3.90–5.51 Å, 8 Rh at 4.04 Å
P ×4; neighbours 4 Rh at 2.33 Å, 4 Cs at 3.57 Å
Rh ×4; neighbours 4 P at 2.33 Å, 4 Rh at 2.76 Å, 4 Cs at 4.04 Å
Volume 107.7 Å³ per formula unit, formation energy -86 kcal/mol
Same arrangement of atoms: CsFe2P2

---

TaW2O8
Space group P1 (No. 1), 11 atoms in the conventional cell
Cell: a = 4.908 Å, b = 5.174 Å, c = 6.324 Å, α = 109.61 °, β = 90.30 °, γ = 103.87 °
Ta ×1; neighbours 6 O at 1.86–2.12 Å
W ×1; neighbours 6 O at 1.68–2.73 Å
W ×1; neighbours 6 O at 1.69–2.45 Å
O ×1; neighbours 1 W at 1.68 Å
O ×1; neighbours 1 Ta at 1.86 Å, 1 W at 1.94 Å
O ×1; neighbours 2 W at 2.00–2.05 Å, 1 Ta at 2.05 Å
O ×1; neighbours 2 W at 1.87–2.73 Å, 1 Ta at 2.02 Å
O ×1; neighbours 1 W at 1.79 Å, 1 Ta at 2.12 Å
O ×1; neighbours 1 W at 1.69 Å
O ×1; neighbours 1 Ta at 1.99 Å, 2 W at 2.00–2.16 Å
O ×1; neighbours 1 Ta at 1.94 Å, 2 W at 2.01–2.45 Å
Volume 146.2 Å³ per formula unit, formation energy -576 kcal/mol

---

Li3Ni4SbO8
Space group C2/m (No. 12), 32 atoms in the conventional cell
Cell: a = 10.121 Å, b = 5.972 Å, c = 5.967 Å, β = 125.50 °
Li ×4; neighbours 6 O at 2.05–2.18 Å
Li ×2; neighbours 6 O at 2.16–2.23 Å
Ni ×2; neighbours 6 O at 2.06–2.11 Å
Ni ×4; neighbours 6 O at 2.05–2.09 Å
Ni ×2; neighbours 6 O at 2.06–2.11 Å
Sb ×2; neighbours 6 O at 1.97–1.99 Å
O ×4; neighbours 1 Sb at 1.97 Å, 2 Ni at 2.09 Å, 3 Li at 2.13–2.16 Å
O ×8; neighbours 1 Sb at 1.99 Å, 2 Li at 2.05–2.23 Å, 3 Ni at 2.07–2.11 Å
O ×4; neighbours 4 Ni at 2.05–2.06 Å, 2 Li at 2.18 Å
Volume 146.8 Å³ per formula unit, formation energy -617 kcal/mol

---

Li19La12Zr8O48
Space group P1 (No. 1), 87 atoms in the conventional cell
Cell: a = 11.200 Å, b = 11.225 Å, c = 11.284 Å, α = 109.25 °, β = 109.91 °, γ = 108.89 °
Li: neighbours 4 to 6 O at 1.79–2.44 Å
La: neighbours 7 to 8 O at 2.29–3.40 Å
Zr: neighbours 6 O at 1.96–2.90 Å
O: neighbours 1 to 3 Li at 1.79–2.44 Å, 1 Zr at 1.96–2.90 Å, 1 to 2 La at 2.29–3.40 Å, 0 to 1 O at 1.52 Å
Volume 1096.9 Å³ per formula unit, formation energy -5955 kcal/mol